# Lowest-energy products of mixtures of solids, 0 K (computed)

InI3 + GeI4: no products of lower energy found
BeSe + Np2Se5: no products of lower energy found
GaF3 + YbF3: no products of lower energy found
NiO + BaO → BaNiO2   -8 ± 1.5 kcal/mol
MnBr2 + PdBr2: no products of lower energy found
3 P2S5 + 10 Sc → 6 P + 5 Sc2S3   -1180 ± 20 kcal/mol
LuF3 + W: no products of lower energy found
CdBr2 + BBr3: no products of lower energy found
AsCl5 + RhCl3: no products of lower energy found
UCl6 + PbCl2: no products of lower energy found

---

Sm2O3 + Nd: no products of lower energy found

BF3 + NaF ⟶ NaBF4
Formation energies (eV): BF3 -12.1167; NaF -5.9729; NaBF4 -19.2850.
ΔE = 1×(-19.2850) − 1×(-12.1167) − 1×(-5.9729) ≈ -1.20 ± 0.04 eV

Rb2Te + Ce2Te3 ⟶ 2 RbCeTe2
Formation energies (eV): Rb2Te -3.52; Ce2Te3 -8.83; RbCeTe2 -6.65.
ΔE = 2×(-6.65) − 1×(-3.52) − 1×(-8.83) = -0.95 ± 0.2 eV

Cr2S3 + 2 Al ⟶ 2 Cr + Al2S3
Formation energies (eV): Cr2S3 -4.589; Al 0.000; Cr 0.000; Al2S3 -6.615.
ΔE = 2×(0.000) + 1×(-6.615) − 1×(-4.589) − 2×(0.000) ≈ -2.03 ± 0.2 eV

KI + Ac: no products of lower energy found

GeBr4 + CeBr3: no products of lower energy found

La2O3 + K: no products of lower energy found

H2S + Pr2S3: no products of lower energy found

---

InF3 + Ag: no products of lower energy found
5 WBr4 + 4 Pa → 5 W + 4 PaBr5   -24.18 ± 0.6 eV
PbO2 + 2 BaO → Ba2PbO4   -1.73 ± 0.12 eV
CdSe + Gd2Se3: no products of lower energy found
2 Rb2Se + 6 H2Se → 6 H2 + Rb2Se3 + Rb2Se5   -2.27 ± 1.3 eV
AsI3 + Ce → As + CeI3   -6.07 ± 0.1 eV

---

HfO2 + TiO2: no products of lower energy found
Ho2S3 + Dy2S3: no products of lower energy found
IrS2 + 4 Cs -> Ir + 2 Cs2S   -141 ± 6 kcal/mol
WO2 + Fe: no products of lower energy found